Lowest-energy products of mixtures of solids, 0 K (calculated)

LiBr + DyBr3: no products of lower energy found
Sm2Te3 + CaTe: no products of lower energy found

LiBr + Nb: no products of lower energy found
3 V2O5 + 10 Er ⟶ 6 V + 5 Er2O3   -49.62 ± 0.6 eV
Li2Te + PbTe: no products of lower energy found
ScBr3 + Ir: no products of lower energy found
SnCl4 + RhCl3: no products of lower energy found
BaS + Cu: no products of lower energy found
2 ReO2 + 3 Mn ⟶ 2 Re + Mn3O4   -5.43 ± 0.18 eV
XeF6 + 3 Sr ⟶ Xe + 3 SrF2   -34.83 ± 0.2 eV
10 NiSe + 5 Re ⟶ Re3Ni + 3 Ni3Se2 + 2 ReSe2   -0.58 ± 1 eV
AcCl3 + In: no products of lower energy found

Reaction energies between solids at 0 K

6 LiBr + Ca3N2 ⟶ 2 Li3N + 3 CaBr2
Formation energies (kJ/mol): LiBr -344.7; Ca3N2 -406.8; Li3N -167.8; CaBr2 -671.8.
ΔE = 2×(-167.8) + 3×(-671.8) − 6×(-344.7) − 1×(-406.8) ≈ 124 ± 60 kJ/mol

2 Sc2O3 + 3 HfI4 ⟶ 4 ScI3 + 3 HfO2
Formation energies (kJ/mol): Sc2O3 -1922.5; HfI4 -496.3; ScI3 -501.3; HfO2 -1122.2.
ΔE = 4×(-501.3) + 3×(-1122.2) − 2×(-1922.5) − 3×(-496.3) ≈ -38 ± 40 kJ/mol

Cs2Se + MgBr2 ⟶ 2 CsBr + MgSe
Formation energies (kJ/mol): Cs2Se -374; MgBr2 -512; CsBr -400; MgSe -294.
ΔE = 2×(-400) + 1×(-294) − 1×(-374) − 1×(-512) = -208 ± 17 kJ/mol

CaF2 + CdTe ⟶ CaTe + CdF2
Formation energies (kJ/mol): CaF2 -1232.7; CdTe -102.5; CaTe -365.5; CdF2 -705.4.
ΔE = 1×(-365.5) + 1×(-705.4) − 1×(-1232.7) − 1×(-102.5) ≈ 264 ± 14 kJ/mol

6 LiBr + Ga2S3 = 3 Li2S + 2 GaBr3
Formation energies (kJ/mol): LiBr -344.70; Ga2S3 -418.42; Li2S -447.10; GaBr3 -373.38.
ΔE = 3×(-447.10) + 2×(-373.38) − 6×(-344.70) − 1×(-418.42) ≈ 399 ± 40 kJ/mol

2 AgBr + ZnTe = Ag2Te + ZnBr2
Formation energies (kJ/mol): AgBr -94; ZnTe -117; Ag2Te -33; ZnBr2 -320.
ΔE = 1×(-33) + 1×(-320) − 2×(-94) − 1×(-117) = -48 ± 17 kJ/mol

2 Ag2O + ZrCl4 = 4 AgCl + ZrO2
Formation energies (kJ/mol): Ag2O -34.8; ZrCl4 -988.4; AgCl -127.5; ZrO2 -1099.8.
ΔE = 4×(-127.5) + 1×(-1099.8) − 2×(-34.8) − 1×(-988.4) ≈ -552 ± 18 kJ/mol

2 KI + ZnS = K2S + ZnI2
Formation energies (kJ/mol): KI -328.7; ZnS -201.9; K2S -362.9; ZnI2 -217.1.
ΔE = 1×(-362.9) + 1×(-217.1) − 2×(-328.7) − 1×(-201.9) ≈ 279 ± 13 kJ/mol

3 CdBr2 + 2 YCl3 = 3 CdCl2 + 2 YBr3
Formation energies (kJ/mol): CdBr2 -305; YCl3 -1018; CdCl2 -394; YBr3 -834.
ΔE = 3×(-394) + 2×(-834) − 3×(-305) − 2×(-1018) = 101 ± 12 kJ/mol

2 Sr3N2 + 3 ZrSe2 = 6 SrSe + Zr3N4
Formation energies (kJ/mol): Sr3N2 -286.0; ZrSe2 -440.3; SrSe -459.5; Zr3N4 -1137.0.
ΔE = 6×(-459.5) + 1×(-1137.0) − 2×(-286.0) − 3×(-440.3) ≈ -2001 ± 60 kJ/mol

3 BeBr2 + 2 GdN = Be3N2 + 2 GdBr3
Formation energies (kJ/mol): BeBr2 -354.3; GdN -337.3; Be3N2 -601.0; GdBr3 -810.7.
ΔE = 1×(-601.0) + 2×(-810.7) − 3×(-354.3) − 2×(-337.3) ≈ -485 ± 40 kJ/mol

3 BaTe + 2 LaCl3 = 3 BaCl2 + La2Te3
Formation energies (kJ/mol): BaTe -405.5; LaCl3 -1075.6; BaCl2 -865.1; La2Te3 -882.2.
ΔE = 3×(-865.1) + 1×(-882.2) − 3×(-405.5) − 2×(-1075.6) ≈ -110 ± 40 kJ/mol